Polymorphs of Mg14CdBi (calculated, ±10 kJ/mol)

1) Amm2, 366.5 Å³ per formula unit, energy above the lowest 16.4 kJ/mol
   Mg: 8 to 12 Mg at 3.14–3.31 Å, 0 to 2 Cd at 3.13–3.21 Å, 0 to 2 Bi at 3.16–3.21 Å
   Cd: 10 Mg at 3.13–3.21 Å, 2 Bi at 3.25 Å
   Bi: 10 Mg at 3.16–3.21 Å, 2 Cd at 3.25 Å

2) P-6m2, 363.9 Å³ per formula unit, energy above the lowest 0.0 kJ/mol
   Mg: 10 to 12 Mg at 3.12–3.23 Å, 0 to 2 Cd at 3.14–3.18 Å, 0 to 2 Bi at 3.18–3.24 Å
   Cd: 12 Mg at 3.14–3.18 Å
   Bi: 12 Mg at 3.18–3.24 Å

* * *

Crystal structures (±5 kJ/mol per atom)

### Cd2Bi6O11
Space group P1 (No. 1), 38 atoms in the conventional cell
Cell: a = 7.259 Å, b = 7.453 Å, c = 12.125 Å, α = 83.01 °, β = 85.96 °, γ = 75.63 °
Cd ×1 at 0.0161 0.9464 0.0107
Cd ×1 at 0.6946 0.7491 0.2559
Cd ×1 at 0.4123 0.5323 0.4937
Cd ×1 at 0.2939 0.2382 0.2826
Bi ×1 at 0.7292 0.3259 0.7606
Bi ×1 at 0.2302 0.2977 0.7605
Bi ×1 at 0.0555 0.9303 0.5446
Bi ×1 at 0.5011 0.0873 0.5247
Bi ×1 at 0.2168 0.7826 0.2628
Bi ×1 at 0.8191 0.7792 0.8114
Bi ×1 at 0.4768 0.5405 0.0496
Bi ×1 at 0.3232 0.7844 0.7722
Bi ×1 at 0.8860 0.4590 0.5008
Bi ×1 at 0.9839 0.4011 0.0418
Bi ×1 at 0.4781 0.0671 0.0001
Bi ×1 at 0.7782 0.1637 0.2342
O ×1 at 0.7473 0.8812 0.9677
O ×1 at 0.2999 0.3010 0.5858
O ×1 at 0.8400 0.5461 0.6602
O ×1 at 0.7629 0.5332 0.8875
O ×1 at 0.0967 0.7199 0.8769
O ×1 at 0.4435 0.4596 0.7845
O ×1 at 0.5442 0.0358 0.1979
O ×1 at 0.2600 0.0284 0.4435
O ×1 at 0.5051 0.2780 0.3879
O ×1 at 0.1140 0.0321 0.7000
O ×1 at 0.4683 0.0794 0.8061
O ×1 at 0.6992 0.2889 0.5823
O ×1 at 0.2462 0.7040 0.6233
O ×1 at 0.9439 0.8695 0.1987
O ×1 at 0.6780 0.5255 0.1656
O ×1 at 0.3559 0.8332 0.0337
O ×1 at 0.1187 0.6811 0.4175
O ×1 at 0.2659 0.5323 0.1856
O ×1 at 0.6556 0.6561 0.4316
O ×1 at 0.7831 0.2269 0.0583
O ×1 at 0.0750 0.2058 0.1877
O ×1 at 0.1393 0.1847 0.9492
Volume 315.1 Å³ per formula unit, formation energy -2116 kJ/mol

---

### ThSe2O7
Space group P2_1/c (No. 14), 40 atoms in the conventional cell
Cell: a = 7.010 Å, b = 9.503 Å, c = 8.990 Å, β = 103.03 °
Th ×4 at 0.2093 0.4593 0.8660
Se ×4 at 0.6719 0.5943 0.7505
Se ×4 at 0.8775 0.1809 0.9820
O ×4 at 0.9553 0.0855 0.1333
O ×4 at 0.2530 0.8090 0.4749
O ×4 at 0.8941 0.9389 0.3742
O ×4 at 0.5491 0.9419 0.3905
O ×4 at 0.6597 0.7706 0.7445
O ×4 at 0.2702 0.9132 0.1468
O ×4 at 0.0562 0.2663 0.4061
Volume 145.9 Å³ per formula unit, formation energy -1850 kJ/mol

---

### Ni5Si2P3
Space group Pbca (No. 61), 80 atoms in the conventional cell
Cell: a = 4.912 Å, b = 34.130 Å, c = 5.887 Å
Si ×8 at 0.1943 0.3745 0.9273
Si ×8 at 0.7344 0.2723 0.5893
Ni ×8 at 0.4895 0.8256 0.6978
Ni ×8 at 0.0135 0.5202 0.8060
Ni ×8 at 0.9696 0.8741 0.1948
Ni ×8 at 0.9840 0.7813 0.2144
Ni ×8 at 0.0039 0.0794 0.1980
P ×8 at 0.8336 0.0783 0.5650
P ×8 at 0.1661 0.8265 0.4357
P ×8 at 0.3265 0.4764 0.9408
Volume 123.4 Å³ per formula unit, formation energy -423 kJ/mol

---

### MgFe4O4F4
Space group P2/m (No. 10), 13 atoms in the conventional cell
Cell: a = 5.207 Å, b = 2.913 Å, c = 9.530 Å, β = 96.06 °
Mg ×1 at 0.5000 0.0000 0.5000
Fe ×1 at 0.0000 0.5000 0.0000
Fe ×1 at 0.0000 0.5000 0.5000
Fe ×2 at 0.5976 0.0000 0.2197
O ×2 at 0.1420 0.0000 0.8954
O ×2 at 0.3448 0.5000 0.6247
F ×2 at 0.1738 0.0000 0.3842
F ×2 at 0.3532 0.5000 0.1330
Volume 143.8 Å³ per formula unit, formation energy -2705 kJ/mol

* * *

Polymorphs of CdCN2 (±0.6 kcal/mol)

1) R3m, 41.1 Å³ per formula unit, relative energy 108.0 kcal/mol; a = 2.556 Å, c = 21.781 Å
   Cd (0.667, 0.333, 0.418): 1 N at 2.49 Å, 6 Cd at 2.56 Å
   C (0.667, 0.333, 0.596): 4 N at 1.39–1.59 Å
   N (0.333, 0.667, 0.623): 3 C at 1.59 Å
   N (0.667, 0.333, 0.532): 1 C at 1.39 Å, 1 Cd at 2.49 Å
2) R-3m, 52.0 Å³ per formula unit, relative energy 0.0 kcal/mol; a = 3.524 Å, c = 14.508 Å
   Cd (0.000, 0.000, 0.000): 6 N at 2.36 Å
   C (0.333, 0.667, 0.167): 2 N at 1.23 Å
   N (0.333, 0.667, 0.251): 1 C at 1.23 Å, 3 Cd at 2.36 Å
3) R3m, 51.1 Å³ per formula unit, relative energy 238.7 kcal/mol; a = 2.514 Å, c = 28.013 Å
   Cd (0.000, 0.000, 0.005): 6 Cd at 2.51 Å, 3 C at 2.62 Å
   C (0.667, 0.333, 0.083): 3 Cd at 2.62 Å
   N (0.000, 0.000, 0.188): 3 N at 1.62 Å
   N (0.333, 0.667, 0.213): 3 N at 1.62 Å

* * *

Crystal structures (±0.05 eV per atom)

### MgCdC2O6
Space group R-3 (No. 148), 30 atoms in the conventional cell
Cell: a = 4.760 Å, c = 15.473 Å
Mg ×3 at 0.3333 0.6667 0.1667
Cd ×3 at 0.6667 0.3333 0.3333
C ×6 at 0.0000 0.0000 0.2450
O ×18 at 0.0271 0.2819 0.2454
Volume 101.2 Å³ per formula unit, formation energy -19.64 eV per formula unit
Same arrangement of atoms: CaMgC2O6, LuScB2O6, CaZnC2O6, TmScB2O6

---

### CdC8N6
Space group Pmna (No. 53), 30 atoms in the conventional cell
Cell: a = 7.856 Å, b = 5.454 Å, c = 10.721 Å
Cd ×2 at 0.5000 0.5000 0.0000
C ×4 at 0.0000 0.1102 0.2451
C ×4 at 0.0000 0.9185 0.1582
C ×8 at 0.1533 0.8163 0.1168
N ×8 at 0.2797 0.7316 0.0811
N ×4 at 0.0000 0.2692 0.3171
Volume 229.7 Å³ per formula unit, formation energy 6.45 eV per formula unit

---

### CdC4N6
Space group P2_1/c (No. 14), 22 atoms in the conventional cell
Cell: a = 6.167 Å, b = 7.355 Å, c = 9.676 Å, β = 126.92 °
Cd ×2 at 0.0000 0.0000 0.5000
C ×4 at 0.3775 0.8584 0.1589
C ×4 at 0.9123 0.3726 0.6327
N ×4 at 0.0038 0.5698 0.2317
N ×4 at 0.1605 0.7025 0.5124
N ×4 at 0.4348 0.4027 0.2047
Volume 175.4 Å³ per formula unit, formation energy 4.08 eV per formula unit

---

### CdCN2
Space group Pm (No. 6), 4 atoms in the conventional cell
Cell: a = 3.796 Å, b = 4.222 Å, c = 4.842 Å, β = 92.87 °
Cd ×1 at 0.0114 0.5000 0.8816
C ×1 at 0.6909 0.5000 0.2681
N ×1 at 0.1463 0.0000 0.8617
N ×1 at 0.6183 0.5000 0.4995
Volume 77.5 Å³ per formula unit, formation energy 4.95 eV per formula unit

---

### CdCN2
Space group R3m (No. 160), 12 atoms in the conventional cell
Cell: a = 2.556 Å, c = 21.781 Å
Cd ×3 at 0.6667 0.3333 0.4181
C ×3 at 0.6667 0.3333 0.5962
N ×3 at 0.3333 0.6667 0.6228
N ×3 at 0.6667 0.3333 0.5322
Volume 41.1 Å³ per formula unit, formation energy 5.02 eV per formula unit

---

### CdCN2
Space group R-3m (No. 166), 12 atoms in the conventional cell
Cell: a = 3.524 Å, c = 14.508 Å
Cd ×3 at 0.0000 0.0000 0.0000
C ×3 at 0.3333 0.6667 0.1667
N ×6 at 0.3333 0.6667 0.2514
Volume 52.0 Å³ per formula unit, formation energy 0.34 eV per formula unit
Same arrangement of atoms: MgCN2

* * *

Polymorphs of CdC12N6S4 (±15 kJ/mol)

A) P-1, 417.2 Å³ per formula unit, energy above the lowest 276.3 kJ/mol; a = 5.723 Å, b = 8.046 Å, c = 10.132 Å, α = 111.5 °, β = 97.4 °, γ = 100.4 °
   Cd: 4 N at 2.27–2.61 Å, 2 S at 2.61 Å
   C: 0 to 2 C at 1.33–1.43 Å, 0 to 1 N at 1.16–1.34 Å, 0 to 1 S at 1.65–1.70 Å
   S: 1 to 2 C at 1.65–1.70 Å, 0 to 1 Cd at 2.61 Å
   N: 1 to 2 C at 1.16–1.34 Å, 0 to 1 Cd at 2.27–2.61 Å
B) P-1, 377.9 Å³ per formula unit, energy above the lowest 0.0 kJ/mol; a = 5.941 Å, b = 7.075 Å, c = 9.910 Å, α = 71.5 °, β = 73.7 °, γ = 89.1 °
   Cd: 4 N at 2.25–2.34 Å, 2 S at 2.80 Å
   C: 0 to 1 N at 1.16–1.40 Å, 0 to 2 C at 1.39–1.44 Å, 0 to 1 S at 1.55–1.72 Å
   S: 1 to 2 C at 1.55–1.72 Å, 0 to 1 Cd at 2.80 Å
   N: 1 to 2 C at 1.16–1.40 Å, 0 to 1 Cd at 2.25–2.34 Å